## Crystal structures (computed, from a machine-learned potential, ±5 kJ/mol per atom)

AgErS2
Space group I4_1md (No. 109), 16 atoms in the conventional cell
Cell: a = 5.360 Å, c = 11.851 Å
Er ×4 at 0.0000 0.5000 0.0030
Ag ×4 at 0.5000 0.0000 0.9657
S ×4 at 0.0000 0.5000 0.2333
S ×4 at 0.0000 0.5000 0.7767
Volume 85.1 Å³ per formula unit, formation energy -600 kJ/mol
Same arrangement of atoms: AgTmS2, AgHoSe2, AgGdSe2, AgDySe2

---

Ho2Si3
Space group Imm2 (No. 44), 10 atoms in the conventional cell
Cell: a = 3.844 Å, b = 3.955 Å, c = 13.522 Å
Ho ×2 at 0.5000 0.0000 0.1228
Ho ×2 at 0.0000 0.0000 0.3698
Si ×2 at 0.5000 0.5000 0.4640
Si ×2 at 0.0000 0.5000 0.1905
Si ×2 at 0.5000 0.5000 0.2931
Volume 102.8 Å³ per formula unit, formation energy -310 kJ/mol